## Relaxed crystal structures (calculated, machine-learned potential, ±5 kJ/mol per atom)

### Ba2In5P5
Space group Pnma (No. 62), 48 atoms in the conventional cell
Cell: a = 17.197 Å, b = 4.142 Å, c = 17.410 Å
Ba ×4 at 0.9810 0.7500 0.3789; neighbours 7 P at 3.21–3.26 Å, 7 In at 3.89–4.09 Å, 6 Ba at 4.14–4.91 Å
Ba ×4 at 0.9578 0.7500 0.8696; neighbours 7 P at 3.24–3.48 Å, 8 In at 4.06–4.26 Å, 6 Ba at 4.14–5.20 Å
In ×4 at 0.1573 0.2500 0.8099; neighbours 3 P at 2.60–2.62 Å, 3 In at 2.74–3.51 Å, 3 Ba at 4.06–4.14 Å
In ×4 at 0.3277 0.7500 0.9414; neighbours 3 P at 2.59 Å, 3 In at 2.77–3.54 Å, 3 Ba at 4.04–4.09 Å
In ×4 at 0.2103 0.7500 0.6261; neighbours 4 P at 2.58–2.61 Å, 3 Ba at 3.89–4.26 Å
In ×4 at 0.6698 0.7500 0.5280; neighbours 3 P at 2.61–2.70 Å, 3 In at 2.77–3.51 Å, 3 Ba at 4.06–4.09 Å
In ×4 at 0.6870 0.7500 0.2229; neighbours 3 P at 2.57–2.66 Å, 3 In at 2.74–3.54 Å, 3 Ba at 3.96–4.12 Å
P ×4 at 0.3025 0.2500 0.6248; neighbours 4 In at 2.61–2.70 Å, 2 Ba at 3.38 Å
P ×4 at 0.8927 0.2500 0.2651; neighbours 3 In at 2.59 Å, 3 Ba at 3.24–3.48 Å
P ×4 at 0.5831 0.2500 0.5588; neighbours 3 In at 2.61 Å, 3 Ba at 3.24–3.37 Å
P ×4 at 0.1148 0.7500 0.5117; neighbours 3 In at 2.58–2.60 Å, 3 Ba at 3.26 Å
P ×4 at 0.8956 0.7500 0.6912; neighbours 3 In at 2.57–2.59 Å, 3 Ba at 3.21–3.28 Å
Volume 310.1 Å³ per formula unit, formation energy -755 kJ/mol

---

### Bi2Ru2O7
Space group Fd-3m (No. 227), 88 atoms in the conventional cell, origin choice 2
Cell: a = 10.251 Å
Bi ×16 at 0.2500 0.2500 0.5000; neighbours 8 O at 2.22–2.52 Å
Ru ×16 at 0.2500 0.7500 0.5000; neighbours 6 O at 1.98 Å
O ×8 at 0.1250 0.1250 0.6250; neighbours 4 Bi at 2.22 Å
O ×48 at 0.1250 0.9212 0.1250; neighbours 2 Ru at 1.98 Å, 2 Bi at 2.52 Å
Volume 134.6 Å³ per formula unit, formation energy -1173 kJ/mol
Same arrangement of atoms: Dy2Ti2O7, Nd2Ru2O7, Mn2Ta2O7, Tb2Mo2O7

---

### DyMnGa
Space group P-62m (No. 189), 9 atoms in the conventional cell
Cell: a = 7.744 Å, c = 3.419 Å
Dy ×3 at 0.6197 0.0000 0.0000; neighbours 5 Mn at 2.94–2.96 Å, 6 Ga at 3.08–3.16 Å, 6 Dy at 3.42–4.19 Å
Mn ×2 at 0.3333 0.6667 0.5000; neighbours 3 Ga at 2.77 Å, 6 Dy at 2.96 Å, 2 Mn at 3.42 Å
Mn ×1 at 0.0000 0.0000 0.0000; neighbours 6 Ga at 2.82 Å, 3 Dy at 2.94 Å, 2 Mn at 3.42 Å
Ga ×3 at 0.2892 0.0000 0.5000; neighbours 4 Mn at 2.77–2.82 Å, 6 Dy at 3.08–3.16 Å
Volume 59.2 Å³ per formula unit, formation energy -97 kJ/mol

---

### CuNd5Se8
Space group I-4 (No. 82), 28 atoms in the conventional cell
Cell: a = 8.664 Å, c = 8.904 Å
Nd ×8 at 0.7516 0.1274 0.8817; neighbours 8 Se at 2.89–3.26 Å
Nd ×2 at 0.0000 0.0000 0.5000; neighbours 8 Se at 2.91–3.14 Å
Cu ×2 at 0.5000 0.0000 0.2500; neighbours 4 Se at 2.77 Å
Se ×8 at 0.6900 0.4332 0.7068; neighbours 1 Cu at 2.77 Å, 5 Nd at 2.89–3.26 Å
Se ×8 at 0.4218 0.1805 0.9351; neighbours 5 Nd at 2.91–3.10 Å
Volume 334.2 Å³ per formula unit, formation energy -2644 kJ/mol
Same arrangement of atoms: CuSm5Se8

---

### Tl2SO4
Space group Pnma (No. 62), 28 atoms in the conventional cell
Cell: a = 7.791 Å, b = 5.746 Å, c = 10.695 Å
Tl ×4 at 0.4839 0.7500 0.2936; neighbours 8 O at 2.69–3.13 Å
Tl ×4 at 0.1722 0.7500 0.5898; neighbours 5 O at 2.83–2.93 Å
S ×4 at 0.7224 0.7500 0.5735; neighbours 4 O at 1.47 Å
O ×8 at 0.2020 0.4611 0.3691; neighbours 1 S at 1.48 Å, 3 Tl at 2.87–2.94 Å
O ×4 at 0.7658 0.7500 0.4380; neighbours 1 S at 1.49 Å, 4 Tl at 2.69–3.00 Å
O ×4 at 0.9652 0.2500 0.0907; neighbours 1 S at 1.47 Å, 3 Tl at 2.83–3.13 Å
Volume 119.7 Å³ per formula unit, formation energy -930 kJ/mol

---

### Hf2SiS2
Space group C2/m (No. 12), 10 atoms in the conventional cell
Cell: a = 14.503 Å, b = 3.501 Å, c = 3.395 Å, β = 91.17 °
Hf ×4 at 0.8814 0.0000 0.7678; neighbours 4 Si at 2.63–3.47 Å, 5 S at 2.63–2.82 Å
Si ×2 at 0.5000 0.0000 0.5000; neighbours 8 Hf at 2.63–3.47 Å
S ×4 at 0.6873 0.0000 0.7363; neighbours 5 Hf at 2.63–2.82 Å
Volume 86.2 Å³ per formula unit, formation energy -547 kJ/mol

* * *

## Relaxed crystal structures (±0.05 eV per atom)

MgB2H8
Space group Fddd (No. 70), 176 atoms in the conventional cell, origin choice 2
Cell: a = 10.521 Å, b = 10.559 Å, c = 12.386 Å
Mg ×8 at 0.8750 0.8750 0.3750; neighbours 8 H at 2.04–2.07 Å, 4 B at 2.44 Å
Mg ×8 at 0.3750 0.3750 0.8750; neighbours 8 H at 2.04–2.07 Å, 4 B at 2.44 Å
B ×32 at 0.5184 0.2682 0.9999; neighbours 4 H at 1.22 Å, 2 Mg at 2.44 Å
H ×32 at 0.4667 0.0272 0.1710; neighbours 1 B at 1.22 Å, 1 Mg at 2.04 Å
H ×32 at 0.1328 0.7510 0.9974; neighbours 1 B at 1.22 Å, 1 Mg at 2.07 Å
H ×32 at 0.2765 0.5328 0.9203; neighbours 1 B at 1.22 Å, 1 Mg at 2.04 Å
H ×32 at 0.7488 0.3822 0.2471; neighbours 1 B at 1.22 Å, 1 Mg at 2.07 Å
Volume 86.0 Å³ per formula unit, formation energy -2.61 eV per formula unit

Ce2Fe17
Space group R-3m (No. 166), 57 atoms in the conventional cell
Cell: a = 8.501 Å, c = 12.512 Å
Ce ×6 at 0.3333 0.6667 0.3255; neighbours 19 Fe at 3.02–3.28 Å, 4 Ce at 3.98–4.91 Å
Fe ×18 at 0.1660 0.3321 0.1762; neighbours 9 Fe at 2.45–2.64 Å, 3 Ce at 3.09–3.24 Å
Fe ×6 at 0.3333 0.6667 0.7623; neighbours 13 Fe at 2.39–2.76 Å, 1 Ce at 3.07 Å
Fe ×9 at 0.8333 0.6667 0.1667; neighbours 10 Fe at 2.45–2.61 Å, 2 Ce at 3.28 Å
Fe ×18 at 0.9597 0.3333 0.3333; neighbours 11 Fe at 2.45–3.52 Å, 2 Ce at 3.02 Å
Volume 261.0 Å³ per formula unit, formation energy 0.37 eV per formula unit

ScCd7
Space group Cmcm (No. 63), 32 atoms in the conventional cell
Cell: a = 7.250 Å, b = 9.949 Å, c = 9.255 Å
Sc ×4 at 0.0000 0.9785 0.7500; neighbours 14 Cd at 3.08–3.68 Å
Cd ×8 at 0.2981 0.1994 0.7500; neighbours 9 Cd at 2.93–3.19 Å, 2 Sc at 3.08–3.14 Å
Cd ×8 at 0.0000 0.2110 0.9820; neighbours 9 Cd at 2.95–3.26 Å, 2 Sc at 3.12–3.16 Å
Cd ×8 at 0.7108 0.0000 0.0000; neighbours 9 Cd at 2.90–3.26 Å, 2 Sc at 3.13 Å
Cd ×4 at 0.0000 0.4142 0.7500; neighbours 10 Cd at 2.90–3.19 Å, 2 Sc at 3.68 Å
Volume 166.9 Å³ per formula unit, formation energy -0.98 eV per formula unit